# Crystal structures (calculated, ±0.05 eV per atom)

### Na5Mg2Ti2P5SO24
Space group P1 (No. 1), 117 atoms in the conventional cell
Cell: a = 8.689 Å, b = 8.693 Å, c = 21.376 Å, α = 89.73 °, β = 89.70 °, γ = 60.10 °
Na: neighbours 6 to 9 O at 2.28–3.03 Å
Mg: neighbours 6 O at 1.93–2.18 Å
Ti: neighbours 6 O at 1.80–2.19 Å
P: neighbours 4 O at 1.48–1.61 Å
S: neighbours 4 O at 1.44–1.51 Å
O: neighbours 0 to 1 S at 1.44–1.51 Å, 0 to 1 Mg at 1.93–2.18 Å, 0 to 3 Na at 2.28–3.03 Å, 0 to 1 P at 1.48–1.61 Å, 0 to 1 Ti at 1.80–2.19 Å
Volume 466.6 Å³ per formula unit, formation energy −104.11 eV per formula unit

### MgY3
Space group P-6m2 (No. 187), 4 atoms in the conventional cell
Cell: a = 3.572 Å, c = 11.221 Å
Y ×1 at 0.6667 0.3333 0.0000; neighbours 12 Y at 3.53–3.57 Å
Y ×2 at 0.0000 0.0000 0.7443; neighbours 3 Mg at 3.43 Å, 9 Y at 3.53–3.57 Å
Mg ×1 at 0.6667 0.3333 0.5000; neighbours 6 Y at 3.43 Å
Volume 124.0 Å³ per formula unit, formation energy 0.19 eV per formula unit
Same arrangement of atoms: Ca3Mg

### Sr2Pd3P3
Space group Immm (No. 71), 32 atoms in the conventional cell
Cell: a = 4.174 Å, b = 4.194 Å, c = 34.173 Å
Sr ×4 at 0.5000 0.0000 0.4272; neighbours 6 P at 3.16–3.25 Å, 8 Pd at 3.22–3.25 Å, 6 Sr at 4.14–4.19 Å
Sr ×4 at 0.5000 0.5000 0.1775; neighbours 6 Pd at 3.12–3.26 Å, 8 P at 3.16–3.18 Å, 6 Sr at 4.14–4.19 Å
P ×4 at 0.0000 0.5000 0.4599; neighbours 5 Pd at 2.39–2.50 Å, 4 Sr at 3.16 Å
P ×4 at 0.0000 0.0000 0.2113; neighbours 1 P at 2.25 Å, 4 Pd at 2.46–2.49 Å, 4 Sr at 3.18 Å
P ×4 at 0.5000 0.5000 0.3545; neighbours 1 P at 2.25 Å, 2 Pd at 2.41 Å, 6 Sr at 3.16–3.25 Å
Pd ×4 at 0.0000 0.5000 0.3900; neighbours 3 P at 2.39–2.41 Å, 6 Sr at 3.12–3.22 Å
Pd ×4 at 0.0000 0.5000 0.2508; neighbours 4 P at 2.46–2.49 Å, 4 Pd at 2.96 Å, 4 Sr at 3.23–3.26 Å
Pd ×2 at 0.0000 0.0000 0.0000; neighbours 4 P at 2.50 Å, 4 Pd at 2.96 Å, 4 Sr at 3.25 Å
Pd ×2 at 0.5000 0.5000 0.0000; neighbours 4 P at 2.50 Å, 4 Pd at 2.96 Å, 4 Sr at 3.25 Å
Volume 149.6 Å³ per formula unit, formation energy −7.73 eV per formula unit

### Li3ErBr6
Space group C2/c (No. 15), 40 atoms in the conventional cell
Cell: a = 6.772 Å, b = 11.716 Å, c = 12.870 Å, β = 99.97 °
Li ×8 at 0.2579 0.9193 0.5003; neighbours 6 Br at 2.68–2.83 Å
Li ×4 at 0.5000 0.0852 0.7500; neighbours 6 Br at 2.72–2.76 Å
Er ×4 at 0.7500 0.7500 0.5000; neighbours 6 Br at 2.76 Å
Br ×8 at 0.6266 0.2443 0.6224; neighbours 3 Li at 2.68–2.82 Å, 1 Er at 2.76 Å
Br ×8 at 0.1315 0.0790 0.6229; neighbours 3 Li at 2.68–2.83 Å, 1 Er at 2.76 Å
Br ×8 at 0.6224 0.9184 0.6233; neighbours 3 Li at 2.69–2.76 Å, 1 Er at 2.76 Å
Volume 251.4 Å³ per formula unit, formation energy −19.24 eV per formula unit

### MgHg3
Space group Imm2 (No. 44), 8 atoms in the conventional cell
Cell: a = 3.243 Å, b = 10.390 Å, c = 5.112 Å
Mg ×2 at 0.5000 0.5000 0.8339; neighbours 10 Hg at 2.91–3.35 Å, 2 Mg at 3.24 Å
Hg ×4 at 0.0000 0.2734 0.9856; neighbours 3 Mg at 2.96–3.35 Å, 7 Hg at 3.04–3.24 Å
Hg ×2 at 0.0000 0.5000 0.3616; neighbours 4 Mg at 2.91–3.15 Å, 4 Hg at 3.04–3.24 Å
Volume 86.1 Å³ per formula unit, formation energy −0.51 eV per formula unit

### Sm4Br6O
Space group P6_3mc (No. 186), 22 atoms in the conventional cell
Cell: a = 9.758 Å, c = 7.473 Å
Sm ×6 at 0.3990 0.1995 0.4771; neighbours 1 O at 2.38 Å, 7 Br at 3.08–3.35 Å
Sm ×2 at 0.3333 0.6667 0.3934; neighbours 1 O at 2.37 Å, 9 Br at 3.13–3.72 Å
Br ×6 at 0.1384 0.8616 0.3650; neighbours 4 Sm at 3.08–3.30 Å
Br ×6 at 0.5329 0.4671 0.1827; neighbours 6 Sm at 3.13–3.72 Å
O ×2 at 0.3333 0.6667 0.0769; neighbours 4 Sm at 2.37–2.38 Å
Volume 308.1 Å³ per formula unit, formation energy −27.68 eV per formula unit
Same arrangement of atoms: Eu4Cl6O, Ba4Br6O, Sr4Br6O, Eu4Br6O

### SrCu
Space group P6_3/mmc (No. 194), 8 atoms in the conventional cell
Cell: a = 4.317 Å, c = 15.267 Å
Sr ×4 at 0.3333 0.6667 0.6186; neighbours 6 Cu at 3.20 Å, 10 Sr at 4.01–4.40 Å
Cu ×2 at 0.3333 0.6667 0.2500; neighbours 3 Cu at 2.49 Å, 6 Sr at 3.20 Å
Cu ×2 at 0.0000 0.0000 0.2500; neighbours 3 Cu at 2.49 Å, 6 Sr at 3.20 Å
Volume 61.6 Å³ per formula unit, formation energy −0.12 eV per formula unit

### GdCoB4
Space group Pbam (No. 55), 24 atoms in the conventional cell
Cell: a = 5.917 Å, b = 11.464 Å, c = 3.407 Å
Gd ×4 at 0.3728 0.6501 0.0000; neighbours 14 B at 2.59–2.72 Å, 4 Co at 2.99–3.08 Å, 5 Gd at 3.41–3.76 Å
Co ×4 at 0.3658 0.9110 0.0000; neighbours 10 B at 2.20–2.30 Å, 3 Co at 2.59–3.41 Å, 4 Gd at 2.99–3.08 Å
B ×4 at 0.0223 0.6897 0.5000; neighbours 3 B at 1.73–1.86 Å, 2 Co at 2.26 Å, 4 Gd at 2.66–2.72 Å
B ×4 at 0.1110 0.5458 0.5000; neighbours 3 B at 1.68–1.73 Å, 4 Co at 2.29 Å, 2 Gd at 2.59 Å
B ×4 at 0.2817 0.3162 0.5000; neighbours 3 B at 1.79–1.86 Å, 2 Co at 2.20 Å, 4 Gd at 2.69–2.71 Å
B ×4 at 0.3598 0.4672 0.5000; neighbours 3 B at 1.73–1.82 Å, 2 Co at 2.26 Å, 4 Gd at 2.69–2.70 Å
Volume 57.8 Å³ per formula unit, formation energy −3.53 eV per formula unit